Numbers of N neighbours of Hg, 28 sites with N alone (computed)

2: share 61%. 4: share 21%. 6: share 11%. 5: share 4%. 3: share 4%.

* * *

Crystal structures of MgHg8N4O16 (±7 meV/atom)

A) P1, 465.0 Å³ per formula unit, energy above the lowest 0 meV/atom; a = 5.859 Å, b = 6.749 Å, c = 12.265 Å, α = 77.6 °, β = 80.1 °, γ = 83.3 °
   Mg: 5 O at 1.97–2.16 Å
   Hg: 1 to 3 O at 1.99–2.77 Å, 0 to 1 Hg at 2.51–2.54 Å
   N: 3 O at 1.21–1.28 Å
   O: 0 to 1 N at 1.21–1.28 Å, 0 to 1 Mg at 1.97–2.16 Å, 0 to 4 Hg at 1.99–2.77 Å

B) P1, 470.2 Å³ per formula unit, energy above the lowest 13 meV/atom; a = 5.835 Å, b = 6.787 Å, c = 11.973 Å, α = 84.7 °, β = 89.9 °, γ = 84.9 °
   Mg: 4 O at 1.93–2.31 Å
   Hg: 1 to 4 O at 2.02–2.78 Å, 0 to 1 Hg at 2.52 Å
   N: 3 O at 1.21–1.29 Å
   O: 0 to 1 N at 1.21–1.29 Å, 0 to 4 Hg at 2.02–2.78 Å, 0 to 1 Mg at 1.93–2.31 Å

C) P1, 462.9 Å³ per formula unit, energy above the lowest 12 meV/atom; a = 5.270 Å, b = 6.758 Å, c = 13.426 Å, α = 76.9 °, β = 83.9 °, γ = 87.1 °
   Mg: 5 O at 1.96–2.19 Å
   Hg: 0 to 6 O at 1.99–2.79 Å, 0 to 1 Hg at 2.51 Å
   N: 3 O at 1.23–1.28 Å
   O: 0 to 1 N at 1.23–1.28 Å, 0 to 3 Hg at 1.99–2.79 Å, 0 to 1 Mg at 1.96–2.19 Å

* * *

Crystal structures of Hg2N2O3 (±1.1 kcal/mol)

1) P4_12_12, 106.2 Å³ per formula unit, relative energy 0.0 kcal/mol
   Hg: 2 N at 2.03–2.05 Å, 0 to 1 O at 2.73 Å
   N: 0 to 3 O at 1.24–1.26 Å, 0 to 4 Hg at 2.03–2.05 Å
   O: 1 N at 1.24–1.26 Å, 0 to 1 Hg at 2.73 Å
2) P4_32_12, 106.2 Å³ per formula unit, relative energy 0.0 kcal/mol
   Hg: 2 N at 2.03–2.05 Å, 0 to 1 O at 2.73 Å
   N: 0 to 3 O at 1.24–1.26 Å, 0 to 4 Hg at 2.03–2.05 Å
   O: 1 N at 1.24–1.26 Å, 0 to 1 Hg at 2.73 Å

* * *

Relaxed crystal structures (±0.05 eV per atom)

NaPmHg2
Space group Fm-3m (No. 225), 16 atoms in the conventional cell
Cell: a = 7.290 Å
Na ×4; neighbours 8 Hg at 3.16 Å, 6 Pm at 3.65 Å
Pm ×4; neighbours 8 Hg at 3.16 Å, 6 Na at 3.65 Å
Hg ×8; neighbours 4 Pm at 3.16 Å, 4 Na at 3.16 Å
Volume 96.9 Å³ per formula unit, formation energy -1.77 eV per formula unit

Rb2NaHg
Space group Amm2 (No. 38), 8 atoms in the conventional cell
Cell: a = 4.583 Å, b = 9.566 Å, c = 8.574 Å
Rb ×4; neighbours 4 Na at 3.86–4.13 Å, 4 Hg at 3.95–3.99 Å, 6 Rb at 4.20–5.37 Å
Na ×2; neighbours 1 Hg at 3.35 Å, 8 Rb at 3.86–4.13 Å
Hg ×2; neighbours 1 Na at 3.35 Å, 8 Rb at 3.95–3.99 Å
Volume 187.9 Å³ per formula unit, formation energy -0.13 eV per formula unit

Na2Hg3S4
Space group Pbca (No. 61), 36 atoms in the conventional cell
Cell: a = 7.316 Å, b = 13.878 Å, c = 8.170 Å
Na ×8; neighbours 6 S at 2.83–3.52 Å
Hg ×8; neighbours 4 S at 2.42–3.13 Å
Hg ×4; neighbours 4 S at 2.34–3.27 Å
S ×8; neighbours 2 Hg at 2.34–2.52 Å, 3 Na at 2.83–2.90 Å
S ×8; neighbours 4 Hg at 2.42–3.27 Å, 3 Na at 2.92–3.52 Å
Volume 207.4 Å³ per formula unit, formation energy -5.70 eV per formula unit

Na2HgSn
Space group F-43m (No. 216), 16 atoms in the conventional cell
Cell: a = 7.152 Å
Na ×4; neighbours 4 Na at 3.10 Å, 4 Sn at 3.10 Å, 6 Hg at 3.58 Å
Na ×4; neighbours 4 Hg at 3.10 Å, 4 Na at 3.10 Å, 6 Sn at 3.58 Å
Sn ×4; neighbours 10 Na at 3.10–3.58 Å, 4 Hg at 3.10 Å
Hg ×4; neighbours 10 Na at 3.10–3.58 Å, 4 Sn at 3.10 Å
Volume 91.5 Å³ per formula unit, formation energy -0.98 eV per formula unit

NaSrHg2
Space group Fm-3m (No. 225), 16 atoms in the conventional cell
Cell: a = 7.611 Å
Na ×4; neighbours 8 Hg at 3.30 Å, 6 Sr at 3.81 Å
Sr ×4; neighbours 8 Hg at 3.30 Å, 6 Na at 3.81 Å
Hg ×8; neighbours 4 Sr at 3.30 Å, 4 Na at 3.30 Å
Volume 110.2 Å³ per formula unit, formation energy -1.60 eV per formula unit

Na2HgTe
Space group Fm-3m (No. 225), 16 atoms in the conventional cell
Cell: a = 7.543 Å
Na ×8; neighbours 4 Te at 3.27 Å, 4 Hg at 3.27 Å, 6 Na at 3.77 Å
Hg ×4; neighbours 8 Na at 3.27 Å
Te ×4; neighbours 8 Na at 3.27 Å
Volume 107.3 Å³ per formula unit, formation energy -2.93 eV per formula unit

* * *

NaLHg2 in Fm-3m (No. 225): L = Mg, Sr and Ba

| compound | a (Å) | L–Hg distance (Å) | formation energy from the elements (eV per formula unit) |
| --- | --- | --- | --- |
| NaMgHg2 | 6.992 | 3.03 | -0.98 |
| NaSrHg2 | 7.611 | 3.30 | -1.60 |
| NaBaHg2 | 7.857 | 3.40 | -1.69 |

* * *

Relaxed crystal structure (±1.2 kcal/mol per atom)

NaLi2Hg
Space group Fm-3m (No. 225), 16 atoms in the conventional cell
Cell: a = 6.808 Å
Na ×4 at 0.5000 0.5000 0.0000; neighbours 8 Li at 2.95 Å, 6 Hg at 3.40 Å
Li ×8 at 0.7500 0.7500 0.2500; neighbours 4 Hg at 2.95 Å, 4 Na at 2.95 Å
Hg ×4 at 0.5000 0.5000 0.5000; neighbours 8 Li at 2.95 Å, 6 Na at 3.40 Å
Volume 78.9 Å³ per formula unit, formation energy -19 kcal/mol